Isostructural AZn2Ga2, A = Pr, Nd, Eu, Gd and Yb, I4/mmm (No. 139) (calculated, ±1.2 kcal/mol per atom)

| compound | a (Å) | c (Å) | volume per formula unit (Å³) | formation energy (kcal/mol) |
| --- | --- | --- | --- | --- |
| PrZn2Ga2 | 4.205 | 10.588 | 93.6 | -62 |
| NdZn2Ga2 | 4.185 | 10.596 | 92.8 | -61 |
| EuZn2Ga2 | 4.232 | 10.918 | 97.8 | -47 |
| GdZn2Ga2 | 4.112 | 10.687 | 90.4 | -55 |
| YbZn2Ga2 | 4.101 | 10.990 | 92.4 | -42 |

---

Relaxed crystal structures (±0.05 eV/atom)

Na14Zn4Ga4Si5S7O48
Space group P1 (No. 1), 246 atoms in the conventional cell
Cell: a = 8.791 Å, b = 15.545 Å, c = 21.305 Å, α = 90.38 °, β = 90.36 °, γ = 90.33 °
Na: neighbours 5 to 9 O at 2.26–3.05 Å
Zn: neighbours 4 to 5 O at 1.86–2.33 Å
Ga: neighbours 4 to 6 O at 1.78–2.34 Å
Si: neighbours 4 O at 1.60–1.66 Å
S: neighbours 4 O at 1.44–1.50 Å
O: neighbours 0 to 1 Si at 1.60–1.66 Å, 0 to 1 Zn at 1.86–2.33 Å, 0 to 4 Na at 2.26–3.05 Å, 0 to 1 S at 1.44–1.50 Å, 0 to 1 Ga at 1.78–2.34 Å
Volume 970.4 Å³ per formula unit, formation energy -2.172 eV/atom

---

Mg6MoMn
Space group Amm2 (No. 38), 16 atoms in the conventional cell
Cell: a = 4.824 Å, b = 5.991 Å, c = 10.807 Å
Mg ×4 at 0.5000 0.2622 0.0817; neighbours 8 Mg at 2.85–3.14 Å, 2 Mn at 2.87–3.31 Å, 2 Mo at 3.01 Å
Mg ×2 at 0.5000 0.0000 0.3284; neighbours 10 Mg at 2.96–3.09 Å, 2 Mn at 3.00 Å
Mg ×4 at 0.0000 0.7445 0.4214; neighbours 8 Mg at 2.93–3.13 Å, 2 Mo at 2.95–3.23 Å, 2 Mn at 3.06 Å
Mg ×2 at 0.0000 0.0000 0.1693; neighbours 10 Mg at 2.96–3.13 Å, 2 Mo at 3.00 Å
Mn ×2 at 0.5000 0.5000 0.3120; neighbours 2 Mo at 2.78 Å, 10 Mg at 2.87–3.31 Å
Mo ×2 at 0.0000 0.5000 0.1842; neighbours 2 Mn at 2.78 Å, 10 Mg at 2.95–3.23 Å
Volume 156.2 Å³ per formula unit, formation energy 0.235 eV/atom

---

LiFe4P3O12
Space group Cc (No. 9), 80 atoms in the conventional cell
Cell: a = 11.655 Å, b = 12.722 Å, c = 6.472 Å, β = 117.32 °
Li ×4 at 0.9733 0.9836 0.7721; neighbours 4 O at 2.01–2.26 Å
Fe ×4 at 0.2107 0.8457 0.6164; neighbours 6 O at 2.06–2.24 Å
Fe ×4 at 0.5067 0.2283 0.7600; neighbours 6 O at 2.10–2.25 Å
Fe ×4 at 0.4781 0.0068 0.5415; neighbours 6 O at 2.11–2.45 Å
Fe ×4 at 0.7870 0.8432 0.8714; neighbours 6 O at 2.00–2.27 Å
P ×4 at 0.2251 0.1077 0.6181; neighbours 4 O at 1.52–1.58 Å
P ×4 at 0.5012 0.8054 0.7498; neighbours 4 O at 1.51–1.57 Å
P ×4 at 0.7770 0.1110 0.8734; neighbours 4 O at 1.52–1.56 Å
O ×4 at 0.2152 0.1743 0.8043; neighbours 1 P at 1.52 Å, 2 Fe at 2.06–2.27 Å
O ×4 at 0.1518 0.0038 0.5753; neighbours 1 P at 1.53 Å, 1 Fe at 2.10 Å, 1 Li at 2.11 Å
O ×4 at 0.3533 0.3377 0.6169; neighbours 1 P at 1.55 Å, 2 Fe at 2.11 Å, 1 Li at 2.26 Å
O ×4 at 0.3735 0.0902 0.6967; neighbours 1 P at 1.58 Å, 3 Fe at 2.18–2.34 Å
O ×4 at 0.4037 0.8889 0.7544; neighbours 1 P at 1.57 Å, 3 Fe at 2.08–2.45 Å
O ×4 at 0.5422 0.7398 0.9667; neighbours 1 P at 1.51 Å, 2 Fe at 2.06–2.16 Å
O ×4 at 0.4544 0.7382 0.5317; neighbours 1 P at 1.52 Å, 2 Fe at 2.02–2.15 Å
O ×4 at 0.6003 0.8823 0.7339; neighbours 1 P at 1.55 Å, 2 Fe at 2.00–2.11 Å
O ×4 at 0.6321 0.0978 0.8142; neighbours 1 P at 1.56 Å, 2 Fe at 2.13–2.18 Å
O ×4 at 0.6652 0.3313 0.8872; neighbours 1 P at 1.54 Å, 2 Fe at 2.06–2.10 Å
O ×4 at 0.8442 0.0043 0.8946; neighbours 1 P at 1.54 Å, 2 Li at 2.01–2.21 Å, 1 Fe at 2.14 Å
O ×4 at 0.7855 0.1806 0.6904; neighbours 1 P at 1.52 Å, 2 Fe at 2.10–2.24 Å
Volume 213.2 Å³ per formula unit, formation energy -2.193 eV/atom

---

Relaxed crystal structures (±0.05 eV per atom)

Gd
Space group P6_3/mmc (No. 194), 2 atoms in the conventional cell
Cell: a = 3.609 Å, c = 5.766 Å
Gd ×2 at 0.3333 0.6667 0.2500
Volume 32.5 Å³ per formula unit, formation energy 0.00 eV per formula unit
Same arrangement of atoms: In, K, Pu, Sm

Nb2VOs
Space group Imm2 (No. 44), 8 atoms in the conventional cell
Cell: a = 3.137 Å, b = 4.451 Å, c = 8.991 Å
Nb ×2 at 0.5000 0.0000 0.1213
Nb ×2 at 0.0000 0.0000 0.3778
V ×2 at 0.0000 0.5000 0.1289
Os ×2 at 0.5000 0.5000 0.3720
Volume 62.8 Å³ per formula unit, formation energy -0.95 eV per formula unit

Na2BeGeO4
Space group P2_1/c (No. 14), 32 atoms in the conventional cell
Cell: a = 7.192 Å, b = 4.986 Å, c = 10.068 Å, β = 90.28 °
Na ×4 at 0.0009 0.7092 0.3912
Na ×4 at 0.7396 0.8158 0.6375
Be ×4 at 0.4995 0.1570 0.0871
Ge ×4 at 0.2793 0.6563 0.1601
O ×4 at 0.4542 0.6705 0.5748
O ×4 at 0.6878 0.8135 0.3731
O ×4 at 0.3141 0.7813 0.8301
O ×4 at 0.0522 0.7390 0.1220
Volume 90.3 Å³ per formula unit, formation energy -18.85 eV per formula unit

MgFe4O4F4
Space group P1 (No. 1), 13 atoms in the conventional cell
Cell: a = 5.356 Å, b = 5.479 Å, c = 5.814 Å, α = 104.75 °, β = 91.00 °, γ = 116.82 °
Mg ×1 at 0.7190 0.4340 0.1015
Fe ×1 at 0.7552 0.4516 0.6229
Fe ×1 at 0.9913 0.0060 0.2482
Fe ×1 at 0.0117 0.0378 0.7683
Fe ×1 at 0.2638 0.5852 0.3915
O ×1 at 0.9745 0.7554 0.9414
O ×1 at 0.0038 0.7482 0.4352
O ×1 at 0.9861 0.2567 0.5569
O ×1 at 0.9831 0.2661 0.0760
F ×1 at 0.4425 0.2243 0.8093
F ×1 at 0.4450 0.2469 0.3083
F ×1 at 0.5801 0.7465 0.6629
F ×1 at 0.5689 0.7273 0.1921
Volume 145.5 Å³ per formula unit, formation energy -28.20 eV per formula unit

ZnFe4V6O24
Space group P-1 (No. 2), 35 atoms in the conventional cell
Cell: a = 6.569 Å, b = 8.145 Å, c = 9.651 Å, α = 105.95 °, β = 105.00 °, γ = 105.17 °
V ×2 at 0.8775 0.8850 0.6575
V ×2 at 0.2087 0.6746 0.2679
V ×2 at 0.6137 0.2535 0.1368
Zn ×1 at 0.0000 0.5000 0.5000
Fe ×2 at 0.3696 0.9612 0.6051
Fe ×2 at 0.0580 0.2093 0.0191
O ×2 at 0.0839 0.0725 0.1447
O ×2 at 0.5544 0.1031 0.2323
O ×2 at 0.1718 0.4584 0.1876
O ×2 at 0.9956 0.2750 0.8526
O ×2 at 0.2284 0.8109 0.9724
O ×2 at 0.8891 0.9931 0.3560
O ×2 at 0.5314 0.2115 0.7284
O ×2 at 0.3478 0.2448 0.0267
O ×2 at 0.3349 0.0352 0.4339
O ×2 at 0.2140 0.7191 0.4653
O ×2 at 0.7756 0.4495 0.2771
O ×2 at 0.1657 0.3313 0.4266
Volume 447.8 Å³ per formula unit, formation energy -64.77 eV per formula unit

TiFe2Sb
Space group Fm-3m (No. 225), 16 atoms in the conventional cell
Cell: a = 6.036 Å
Ti ×4 at 0.5000 0.5000 0.0000
Fe ×8 at 0.2500 0.7500 0.2500
Sb ×4 at 0.0000 0.5000 0.0000
Volume 55.0 Å³ per formula unit, formation energy -1.08 eV per formula unit
Same arrangement of atoms: V2CrRe, RhPtCd2, Dy2IrAg, Pd2AuIn

---

Isostructural ZGd3, Z = Nd, Pm, Dy and Er, Pm-3m (No. 221) (±5 kJ/mol per atom)

NdGd3: a 5.060 Å; Z–Gd distance 3.58 Å; formation energy from the elements 12 kJ/mol. PmGd3: a 5.052 Å; Z–Gd distance 3.57 Å; formation energy from the elements 12 kJ/mol. DyGd3: a 5.026 Å; Z–Gd distance 3.55 Å; formation energy from the elements 13 kJ/mol. ErGd3: a 5.020 Å; Z–Gd distance 3.55 Å; formation energy from the elements 16 kJ/mol.

---

Relaxed crystal structures (±1.2 kcal/mol per atom)

GdRe4Si2
Space group P4_2/mnm (No. 136), 14 atoms in the conventional cell
Cell: a = 7.388 Å, c = 4.092 Å
Gd ×2 at 0.0000 0.0000 0.0000; neighbours 6 Si at 3.00–3.03 Å, 12 Re at 3.22–3.33 Å, 2 Gd at 4.09 Å
Re ×8 at 0.0929 0.6574 0.5000; neighbours 3 Si at 2.44–2.54 Å, 6 Re at 2.61–2.80 Å, 3 Gd at 3.22–3.33 Å
Si ×4 at 0.2096 0.2096 0.5000; neighbours 6 Re at 2.44–2.54 Å, 3 Gd at 3.00–3.03 Å
Volume 111.7 Å³ per formula unit, formation energy −71 kcal/mol
Same arrangement of atoms: ScFe4P2, ZrNi4As2, LuNi4As2, YFe4Si2

---

Gd2Re3Si5
Space group P4/mnc (No. 128), 40 atoms in the conventional cell
Cell: a = 10.940 Å, c = 5.524 Å
Gd ×8 at 0.2626 0.4222 0.5000; neighbours 9 Si at 2.83–3.22 Å, 7 Re at 3.13–3.67 Å, 4 Gd at 3.87–3.98 Å
Re ×8 at 0.1466 0.1228 0.5000; neighbours 6 Si at 2.46–2.53 Å, 2 Re at 2.96 Å, 5 Gd at 3.13–3.67 Å
Re ×4 at 0.0000 0.5000 0.2500; neighbours 6 Si at 2.48–2.66 Å, 2 Re at 2.76 Å, 4 Gd at 3.30 Å
Si ×8 at 0.0272 0.3142 0.5000; neighbours 4 Re at 2.46 Å, 2 Si at 2.59 Å, 3 Gd at 2.83–2.94 Å
Si ×8 at 0.1722 0.6722 0.2500; neighbours 3 Re at 2.48–2.66 Å, 2 Si at 2.59 Å, 4 Gd at 3.15–3.22 Å
Si ×4 at 0.0000 0.0000 0.2419; neighbours 4 Re at 2.53 Å, 4 Gd at 3.04 Å
Volume 165.3 Å³ per formula unit, formation energy −132 kcal/mol
Same arrangement of atoms: Y2Mn3Si5, U2Mn3Si5, Nd2Re3Si5, Pr2Re3Si5

---

GdRh5
Space group P6/mmm (No. 191), 6 atoms in the conventional cell
Cell: a = 5.177 Å, c = 4.287 Å
Gd ×1 at 0.0000 0.0000 0.0000; neighbours 18 Rh at 2.99–3.36 Å, 2 Gd at 4.29 Å
Rh ×3 at 0.0000 0.5000 0.5000; neighbours 8 Rh at 2.59–2.61 Å, 4 Gd at 3.36 Å
Rh ×2 at 0.3333 0.6667 0.0000; neighbours 9 Rh at 2.61–2.99 Å, 3 Gd at 2.99 Å
Volume 99.5 Å³ per formula unit, formation energy −34 kcal/mol
Same arrangement of atoms: KAu5, NpNi5, NdPt5, CaNi5

---

GdRh
Space group Pm-3m (No. 221), 2 atoms in the conventional cell
Cell: a = 3.427 Å
Gd ×1 at 0.0000 0.0000 0.0000; neighbours 8 Rh at 2.97 Å, 18 Gd at 3.43–4.85 Å
Rh ×1 at 0.5000 0.5000 0.5000; neighbours 8 Gd at 2.97 Å, 6 Rh at 3.43 Å
Volume 40.2 Å³ per formula unit, formation energy −35 kcal/mol

---

Isostructural Gd3M, M = Al, Ga and In, Pm-3m (No. 221) (±0.05 eV per atom)

compound	a (Å)	volume per formula unit (Å³)	M–Gd distance (Å)	formation energy from the elements (eV per formula unit)
Gd3Al	4.772	108.7	3.37	-0.88
Gd3Ga	4.719	105.1	3.34	-1.20
Gd3In	4.838	113.2	3.42	-1.47